## LPd2 in I4/mmm (No. 139): L = La, Ce, Pr, Nd, Sm, Tb, Dy, Ho and Er (computed, ±0.05 eV per atom)

compound,a (Å),c (Å),energy of formation (eV per formula unit)
LaPd2,3.912,8.899,-1.56
CePd2,3.887,8.730,-1.70
PrPd2,3.887,8.746,-1.70
NdPd2,3.883,8.681,-1.69
SmPd2,3.873,8.594,-1.71
TbPd2,3.862,8.448,-1.77
DyPd2,3.867,8.367,-1.81
HoPd2,3.867,8.306,-1.86
ErPd2,3.867,8.255,-1.88

* * *

## MPd2P2 in I4/mmm (No. 139): M = Tb, Dy, Ho, Er and Yb

compound,a (Å),c (Å),M–P distance (Å),formation energy (eV per formula unit)
TbPd2P2,4.064,9.773,3.07,-5.13
DyPd2P2,4.064,9.743,3.07,-5.09
HoPd2P2,4.058,9.734,3.07,-5.05
ErPd2P2,4.051,9.721,3.06,-4.98
YbPd2P2,4.071,9.738,3.07,-4.63